Relaxed crystal structure (computed, ±0.03 eV per atom)

ZnCdSe2
Space group Fm-3m (No. 225), 16 atoms in the conventional cell
Cell: a = 6.816 Å
Zn ×4; neighbours 8 Se at 2.95 Å
Cd ×4; neighbours 8 Se at 2.95 Å
Se ×8; neighbours 4 Cd at 2.95 Å, 4 Zn at 2.95 Å
Volume 79.2 Å³ per formula unit, formation energy −0.18 eV per formula unit


Relaxed crystal structures (±5 kJ/mol per atom)

ZrH6O3F4
Space group P-1 (No. 2), 28 atoms in the conventional cell
Cell: a = 5.853 Å, b = 6.593 Å, c = 7.521 Å, α = 76.10 °, β = 75.27 °, γ = 66.95 °
Zr ×2; neighbours 5 F at 1.99–2.21 Å, 3 O at 2.23–2.31 Å
H ×2; neighbours 1 O at 0.99 Å
H ×2; neighbours 1 O at 0.98 Å
H ×2; neighbours 1 O at 0.97 Å
H ×2; neighbours 1 O at 0.97 Å
H ×2; neighbours 1 O at 0.98 Å
H ×2; neighbours 1 O at 0.97 Å
O ×2; neighbours 2 H at 0.98 Å, 1 Zr at 2.31 Å
O ×2; neighbours 2 H at 0.97 Å, 1 Zr at 2.24 Å
O ×2; neighbours 2 H at 0.97 Å, 1 Zr at 2.23 Å
F ×2; neighbours 1 Zr at 1.99 Å
F ×2; neighbours 2 Zr at 2.13–2.21 Å
F ×2; neighbours 1 Zr at 2.00 Å
F ×2; neighbours 1 Zr at 2.04 Å
Volume 127.5 Å³ per formula unit, formation energy -2908 kJ/mol

---

Li2Cr2O7
Space group P4_12_12 (No. 92), 44 atoms in the conventional cell
Cell: a = 6.601 Å, c = 12.727 Å
Li ×8; neighbours 5 O at 1.96–2.31 Å
Cr ×8; neighbours 4 O at 1.61–1.81 Å
O ×8; neighbours 1 Cr at 1.61 Å, 1 Li at 2.04 Å
O ×8; neighbours 1 Cr at 1.61 Å, 1 Li at 2.00 Å
O ×8; neighbours 1 Cr at 1.62 Å, 2 Li at 1.96–2.31 Å
O ×4; neighbours 2 Cr at 1.81 Å, 2 Li at 2.23 Å
Volume 138.7 Å³ per formula unit, formation energy -1965 kJ/mol

---

Na2LiFeCPO7
Space group Pc (No. 7), 52 atoms in the conventional cell
Cell: a = 8.671 Å, b = 6.510 Å, c = 10.216 Å, β = 92.92 °
Na ×2; neighbours 6 O at 2.20–2.73 Å
Na ×2; neighbours 7 O at 2.31–3.05 Å
Na ×2; neighbours 7 O at 2.30–2.88 Å
Na ×2; neighbours 7 O at 2.25–2.79 Å
Li ×2; neighbours 4 O at 2.06–2.10 Å
Li ×2; neighbours 4 O at 1.94–2.42 Å
Fe ×2; neighbours 6 O at 2.05–2.45 Å
Fe ×2; neighbours 6 O at 2.05–2.32 Å
P ×2; neighbours 4 O at 1.52–1.55 Å
P ×2; neighbours 4 O at 1.53–1.55 Å
C ×2; neighbours 3 O at 1.28–1.30 Å
C ×2; neighbours 3 O at 1.28 Å
O ×2; neighbours 1 C at 1.28 Å, 1 Li at 2.08 Å, 3 Na at 2.31–2.73 Å
O ×2; neighbours 1 C at 1.29 Å, 1 Li at 2.01 Å, 1 Fe at 2.45 Å, 1 Na at 3.05 Å
O ×2; neighbours 1 C at 1.30 Å, 1 Li at 2.10 Å, 1 Fe at 2.13 Å, 1 Na at 2.36 Å
O ×2; neighbours 1 P at 1.54 Å, 1 Fe at 2.05 Å, 2 Na at 2.36–2.61 Å
O ×2; neighbours 1 P at 1.54 Å, 1 Fe at 2.06 Å, 2 Na at 2.32–2.36 Å
O ×2; neighbours 1 P at 1.55 Å, 1 Li at 2.09 Å, 1 Fe at 2.11 Å, 1 Na at 2.41 Å
O ×2; neighbours 1 P at 1.53 Å, 1 Li at 2.06 Å, 1 Fe at 2.10 Å, 1 Na at 2.37 Å
O ×2; neighbours 1 P at 1.52 Å, 1 Fe at 2.12 Å, 2 Na at 2.25–2.30 Å
O ×2; neighbours 1 P at 1.54 Å, 1 Fe at 2.10 Å, 2 Na at 2.36–2.39 Å
O ×2; neighbours 1 P at 1.55 Å, 1 Li at 2.06 Å, 1 Fe at 2.08 Å, 2 Na at 2.44–2.88 Å
O ×2; neighbours 1 P at 1.54 Å, 1 Fe at 2.05 Å, 2 Na at 2.40–2.79 Å, 1 Li at 2.42 Å
O ×2; neighbours 1 C at 1.29 Å, 3 Na at 2.32–2.48 Å, 1 Fe at 2.32 Å
O ×2; neighbours 1 C at 1.29 Å, 1 Fe at 2.17 Å, 3 Na at 2.20–2.74 Å
O ×2; neighbours 1 C at 1.28 Å, 1 Li at 1.94 Å, 2 Na at 2.29–2.32 Å
Volume 144.0 Å³ per formula unit, formation energy -2741 kJ/mol

---

LiSbO3
Space group P2_13 (No. 198), 20 atoms in the conventional cell
Cell: a = 5.889 Å
Li ×4; neighbours 6 O at 1.97–2.20 Å
Sb ×4; neighbours 6 O at 1.98 Å
O ×12; neighbours 2 Li at 1.97–2.20 Å, 2 Sb at 1.98 Å
Volume 51.0 Å³ per formula unit, formation energy -896 kJ/mol
Same arrangement of atoms: LiMnF3, LiVF3, LiFeF3

---

Li2NiP2O7
Space group P2_1 (No. 4), 96 atoms in the conventional cell
Cell: a = 8.190 Å, b = 17.301 Å, c = 8.231 Å, β = 91.22 °
Li ×2; neighbours 4 O at 1.88–2.44 Å
Li ×2; neighbours 3 O at 1.86–2.09 Å
Li ×2; neighbours 3 O at 1.80–1.97 Å
Li ×2; neighbours 3 O at 1.94–2.06 Å
Li ×2; neighbours 3 O at 1.82–1.99 Å
Li ×2; neighbours 4 O at 1.97–2.10 Å
Li ×2; neighbours 4 O at 1.98–2.18 Å
Li ×2; neighbours 3 O at 1.88–2.00 Å
Ni ×2; neighbours 6 O at 1.94–2.21 Å
Ni ×2; neighbours 6 O at 1.97–2.20 Å
Ni ×2; neighbours 6 O at 1.99–2.14 Å
Ni ×2; neighbours 6 O at 1.97–2.15 Å
P ×2; neighbours 4 O at 1.50–1.62 Å
P ×2; neighbours 4 O at 1.50–1.60 Å
P ×2; neighbours 4 O at 1.51–1.60 Å
P ×2; neighbours 4 O at 1.49–1.61 Å
P ×2; neighbours 4 O at 1.48–1.60 Å
P ×2; neighbours 4 O at 1.49–1.60 Å
P ×2; neighbours 4 O at 1.50–1.62 Å
P ×2; neighbours 4 O at 1.49–1.63 Å
O ×2; neighbours 1 P at 1.50 Å, 2 Li at 1.98 Å
O ×2; neighbours 1 P at 1.50 Å, 2 Li at 1.97–2.09 Å
O ×2; neighbours 1 P at 1.51 Å, 2 Li at 1.94–1.97 Å
O ×2; neighbours 1 P at 1.49 Å, 1 Li at 1.80 Å
O ×2; neighbours 1 P at 1.49 Å, 1 Li at 1.82 Å
O ×2; neighbours 2 P at 1.60 Å
O ×2; neighbours 1 P at 1.48 Å, 1 Li at 1.86 Å
O ×2; neighbours 2 P at 1.60 Å
O ×2; neighbours 1 P at 1.52 Å, 1 Li at 1.84 Å, 1 Ni at 2.03 Å
O ×2; neighbours 1 P at 1.52 Å, 1 Li at 1.85 Å, 1 Ni at 2.05 Å
O ×2; neighbours 1 P at 1.53 Å, 2 Li at 1.88–2.06 Å, 1 Ni at 2.15 Å
O ×2; neighbours 1 P at 1.51 Å, 1 Li at 1.86 Å, 1 Ni at 2.02 Å
O ×2; neighbours 2 P at 1.62 Å, 1 Li at 2.44 Å
O ×2; neighbours 2 P at 1.60–1.63 Å
O ×2; neighbours 1 P at 1.51 Å, 1 Li at 1.88 Å, 1 Ni at 2.05 Å
O ×2; neighbours 1 P at 1.52 Å, 1 Li at 1.95 Å, 1 Ni at 2.00 Å
O ×2; neighbours 1 P at 1.54 Å, 2 Li at 1.99 Å, 1 Ni at 2.21 Å
O ×2; neighbours 1 P at 1.52 Å, 1 Li at 1.97 Å, 1 Ni at 2.15 Å
O ×2; neighbours 1 P at 1.52 Å, 2 Ni at 2.01 Å
O ×2; neighbours 1 P at 1.53 Å, 1 Li at 2.00 Å, 2 Ni at 2.11–2.14 Å
O ×2; neighbours 1 P at 1.52 Å, 2 Ni at 1.99 Å
O ×2; neighbours 1 P at 1.54 Å, 1 Li at 1.99 Å, 2 Ni at 2.10–2.13 Å
O ×2; neighbours 1 P at 1.50 Å, 1 Ni at 1.97 Å, 1 Li at 2.04 Å
O ×2; neighbours 1 P at 1.49 Å, 1 Ni at 1.94 Å, 1 Li at 2.13 Å
O ×2; neighbours 1 P at 1.49 Å, 1 Ni at 1.97 Å
O ×2; neighbours 1 P at 1.53 Å, 2 Ni at 2.13–2.20 Å, 1 Li at 2.18 Å
O ×2; neighbours 1 P at 1.53 Å, 2 Ni at 2.09–2.20 Å, 1 Li at 2.10 Å
O ×2; neighbours 1 P at 1.51 Å, 1 Li at 1.99 Å, 1 Ni at 2.04 Å
Volume 145.8 Å³ per formula unit, formation energy -2725 kJ/mol

---

Au3Cd5
Space group I4/mcm (No. 140), 32 atoms in the conventional cell
Cell: a = 10.668 Å, c = 5.334 Å
Cd ×16; neighbours 6 Au at 2.79–3.05 Å, 7 Cd at 2.96–3.47 Å
Cd ×4; neighbours 10 Cd at 2.67–3.32 Å, 4 Au at 2.85 Å
Au ×8; neighbours 10 Cd at 2.79–3.05 Å
Au ×4; neighbours 2 Au at 2.67 Å, 8 Cd at 2.87 Å
Volume 151.8 Å³ per formula unit, formation energy -141 kJ/mol

---

USe
Space group Fm-3m (No. 225), 8 atoms in the conventional cell
Cell: a = 5.771 Å
U ×4; neighbours 6 Se at 2.89 Å
Se ×4; neighbours 6 U at 2.89 Å
Volume 48.0 Å³ per formula unit, formation energy -281 kJ/mol
Same arrangement of atoms: ErS, MgS, GaN, WN

---

Lu2W3O12
Space group Pbcn (No. 60), 68 atoms in the conventional cell
Cell: a = 13.760 Å, b = 9.897 Å, c = 9.992 Å
Lu ×8; neighbours 6 O at 2.18–2.21 Å
W ×8; neighbours 4 O at 1.77 Å
W ×4; neighbours 4 O at 1.77 Å
O ×8; neighbours 1 W at 1.77 Å, 1 Lu at 2.18 Å
O ×8; neighbours 1 W at 1.77 Å, 1 Lu at 2.21 Å
O ×8; neighbours 1 W at 1.77 Å, 1 Lu at 2.19 Å
O ×8; neighbours 1 W at 1.77 Å, 1 Lu at 2.19 Å
O ×8; neighbours 1 W at 1.77 Å, 1 Lu at 2.20 Å
O ×8; neighbours 1 W at 1.77 Å, 1 Lu at 2.20 Å
Volume 340.2 Å³ per formula unit, formation energy -4525 kJ/mol